# Crystal structures (computed, ±3 kJ/mol per atom)

### Mg30MnBO32
Space group Cm (No. 8), 128 atoms in the conventional cell
Cell: a = 11.912 Å, b = 11.846 Å, c = 8.390 Å, β = 90.37 °
Mg ×4 at 0.2499 0.7491 0.9982
Mg ×4 at 0.2476 0.7512 0.5011
Mg ×2 at 0.0008 0.5000 0.9989
Mg ×2 at 0.0016 0.5000 0.5006
Mg ×4 at 0.3771 0.6214 0.7419
Mg ×4 at 0.3729 0.6270 0.2609
Mg ×4 at 0.6206 0.3795 0.7521
Mg ×4 at 0.6296 0.3716 0.2429
Mg ×4 at 0.1246 0.3738 0.7487
Mg ×4 at 0.1248 0.3749 0.2517
Mg ×4 at 0.8742 0.6258 0.7500
Mg ×4 at 0.8761 0.6250 0.2488
Mg ×2 at 0.2494 0.5000 0.0010
Mg ×2 at 0.2573 0.5000 0.5012
Mg ×4 at 0.9989 0.7498 0.9998
Mg ×4 at 0.9933 0.7536 0.5000
Mg ×2 at 0.7521 0.5000 0.9987
Mg ×2 at 0.7587 0.5000 0.4992
Mn ×2 at 0.4978 0.5000 0.0072
B ×2 at 0.5485 0.5000 0.4567
O ×4 at 0.3716 0.3722 0.0068
O ×4 at 0.3634 0.3643 0.5007
O ×4 at 0.1243 0.6250 0.0003
O ×4 at 0.1211 0.6294 0.5000
O ×4 at 0.6280 0.6277 0.0023
O ×4 at 0.6191 0.6064 0.4899
O ×4 at 0.8758 0.3750 0.9992
O ×4 at 0.8737 0.3763 0.4995
O ×2 at 0.2494 0.5000 0.7502
O ×2 at 0.2513 0.5000 0.2524
O ×4 at 0.9991 0.7521 0.7488
O ×4 at 1.0000 0.7517 0.2507
O ×2 at 0.7492 0.5000 0.7491
O ×2 at 0.7524 0.5000 0.2473
O ×2 at 0.4992 0.5000 0.7666
O ×2 at 0.5116 0.5000 0.2832
O ×4 at 0.2458 0.7539 0.7484
O ×4 at 0.7485 0.2517 0.2512
O ×2 at 0.9996 0.5000 0.7494
O ×2 at 0.0008 0.5000 0.2502
Volume 591.9 Å³ per formula unit, formation energy -18490 kJ/mol

---

### Mg6MnBO8
Space group Cm (No. 8), 32 atoms in the conventional cell
Cell: a = 5.877 Å, b = 6.011 Å, c = 8.524 Å, β = 91.33 °
Mg ×2 at 0.0039 0.0000 0.5026
Mg ×2 at 0.5032 0.0000 0.5005
Mg ×4 at 0.2615 0.2470 0.7519
Mg ×4 at 0.7454 0.7547 0.2504
Mn ×2 at 0.0292 0.0000 0.0019
B ×2 at 0.5560 0.0000 0.9504
O ×2 at 0.0088 0.0000 0.7480
O ×2 at 0.9981 0.0000 0.2546
O ×2 at 0.5121 0.0000 0.7645
O ×2 at 0.4927 0.0000 0.2707
O ×4 at 0.6873 0.8064 0.9904
O ×4 at 0.2538 0.2500 0.5108
Volume 150.5 Å³ per formula unit, formation energy -4162 kJ/mol

---

### Mg14MnBO16
Space group P1 (No. 1), 32 atoms in the conventional cell
Cell: a = 4.192 Å, b = 8.425 Å, c = 8.443 Å, α = 89.37 °, β = 89.60 °, γ = 89.73 °
Mg ×1 at 0.0022 0.0031 0.5017
Mg ×1 at 0.0033 0.4983 0.4968
Mg ×1 at 0.4962 0.2570 0.9984
Mg ×1 at 0.5096 0.7435 0.0010
Mg ×1 at 0.5014 0.2513 0.4979
Mg ×1 at 0.5027 0.7490 0.5003
Mg ×1 at 0.5010 0.9984 0.7484
Mg ×1 at 0.4948 0.4985 0.7518
Mg ×1 at 0.5033 0.0011 0.2506
Mg ×1 at 0.5126 0.5009 0.2464
Mg ×1 at 0.9984 0.2597 0.7565
Mg ×1 at 0.0008 0.7375 0.7455
Mg ×1 at 0.0021 0.2478 0.2397
Mg ×1 at 0.0040 0.7597 0.2601
Mn ×1 at 0.0033 0.9957 0.9968
B ×1 at 0.0547 0.5443 0.0500
O ×1 at 0.0008 0.9923 0.7429
O ×1 at 0.9956 0.4990 0.7278
O ×1 at 0.0034 0.9994 0.2572
O ×1 at 0.0094 0.5122 0.2318
O ×1 at 0.4988 0.2509 0.7509
O ×1 at 0.5016 0.7453 0.7535
O ×1 at 0.5030 0.2527 0.2450
O ×1 at 0.5050 0.7511 0.2503
O ×1 at 0.5030 0.9880 0.9996
O ×1 at 0.3809 0.5051 0.0082
O ×1 at 0.5021 0.0003 0.4999
O ×1 at 0.5035 0.5001 0.4887
O ×1 at 0.9949 0.2355 0.9987
O ×1 at 0.0032 0.7212 0.0141
O ×1 at 0.0016 0.2519 0.4914
O ×1 at 0.0028 0.7494 0.4981
Volume 298.2 Å³ per formula unit, formation energy -8903 kJ/mol

---

# Crystal structure (±0.03 eV per atom)

NaMg30BO31
Space group Pmm2 (No. 25), 63 atoms in the conventional cell
Cell: a = 8.315 Å, b = 8.477 Å, c = 8.420 Å
Na ×1; neighbours 6 O at 2.16–2.29 Å
Mg ×1; neighbours 3 O at 1.95–2.03 Å
Mg ×1; neighbours 6 O at 2.00–2.17 Å
Mg ×1; neighbours 6 O at 1.99–2.16 Å
Mg ×1; neighbours 5 O at 2.08 Å
Mg ×1; neighbours 6 O at 2.05–2.14 Å
Mg ×1; neighbours 6 O at 1.93–2.23 Å
Mg ×4; neighbours 6 O at 2.02–2.28 Å
Mg ×4; neighbours 6 O at 2.08–2.13 Å
Mg ×2; neighbours 5 O at 2.07–2.13 Å
Mg ×2; neighbours 6 O at 2.02–2.23 Å
Mg ×2; neighbours 6 O at 2.08–2.13 Å
Mg ×2; neighbours 6 O at 2.07–2.19 Å
Mg ×2; neighbours 6 O at 2.06–2.14 Å
Mg ×2; neighbours 5 O at 2.04–2.21 Å
Mg ×2; neighbours 6 O at 2.08–2.15 Å
Mg ×2; neighbours 6 O at 1.97–2.24 Å
B ×1; neighbours 3 O at 1.46 Å
O ×1; neighbours 5 Mg at 2.01–2.07 Å, 1 Na at 2.22 Å
O ×1; neighbours 6 Mg at 2.02–2.17 Å
O ×1; neighbours 1 B at 1.46 Å, 5 Mg at 2.10–2.23 Å
O ×1; neighbours 5 Mg at 1.99–2.11 Å, 1 Na at 2.20 Å
O ×1; neighbours 6 Mg at 2.03–2.20 Å
O ×1; neighbours 6 Mg at 2.05–2.17 Å
O ×1; neighbours 5 Mg at 1.93–2.09 Å
O ×4; neighbours 6 Mg at 2.08–2.14 Å
O ×4; neighbours 6 Mg at 2.07–2.15 Å
O ×2; neighbours 5 Mg at 1.95–2.16 Å, 1 Na at 2.29 Å
O ×2; neighbours 5 Mg at 2.01–2.11 Å
O ×2; neighbours 6 Mg at 2.08–2.16 Å
O ×2; neighbours 6 Mg at 2.07–2.19 Å
O ×2; neighbours 5 Mg at 2.00–2.10 Å, 1 Na at 2.16 Å
O ×2; neighbours 1 B at 1.46 Å, 4 Mg at 2.21–2.28 Å
O ×2; neighbours 6 Mg at 2.07–2.11 Å
O ×2; neighbours 6 Mg at 2.04–2.13 Å
Volume 593.5 Å³ per formula unit, formation energy -185.40 eV per formula unit